Crystal structure (computed, ±3 kJ/mol per atom)

### KZnLaWO6
Space group F-43m (No. 216), 40 atoms in the conventional cell
Cell: a = 7.894 Å
K ×4 at 0.7500 0.7500 0.2500; neighbours 12 O at 2.79 Å
La ×4 at 0.7500 0.7500 0.7500; neighbours 12 O at 2.79 Å
Zn ×4 at 0.5000 0.0000 0.0000; neighbours 6 O at 2.05 Å
W ×4 at 0.0000 0.5000 0.5000; neighbours 6 O at 1.90 Å
O ×24 at 0.2409 0.5000 0.5000; neighbours 1 W at 1.90 Å, 1 Zn at 2.05 Å, 2 K at 2.79 Å, 2 La at 2.79 Å
Volume 123.0 Å³ per formula unit, formation energy -2470 kJ/mol